## CaCoSi2O6 polymorphs (calculated, from a machine-learned potential, ±7 meV/atom)

1) Pbca, 123.1 Å³ per formula unit, relative energy 65 meV/atom; a = 5.437 Å, b = 18.582 Å, c = 9.751 Å
   Ca: 6 O at 2.27–2.43 Å
   Co: 4 O at 1.93–2.03 Å
   Si: 4 O at 1.60–1.65 Å
   O: 1 to 2 Si at 1.60–1.65 Å, 0 to 1 Co at 1.93–2.03 Å, 0 to 2 Ca at 2.27–2.43 Å

2) C2/c, 109.7 Å³ per formula unit, relative energy 0 meV/atom; a = 9.774 Å, b = 8.907 Å, c = 5.229 Å, β = 105.4 °
   Ca: 8 O at 2.33–2.70 Å
   Co: 6 O at 2.06–2.13 Å
   Si: 4 O at 1.59–1.68 Å
   O: 1 to 2 Si at 1.59–1.68 Å, 1 to 2 Ca at 2.33–2.70 Å, 0 to 2 Co at 2.06–2.13 Å